Crystal structures of HgB4O7 (calculated, ±7 meV/atom)

A) Pmn2_1, 96.3 Å³ per formula unit, energy above the lowest 26 meV/atom; a = 10.611 Å, b = 4.356 Å, c = 4.165 Å
   Hg: 5 O at 2.35–2.52 Å
   B: 4 O at 1.42–1.53 Å
   O: 2 to 3 B at 1.42–1.53 Å, 0 to 1 Hg at 2.35–2.52 Å
B) Pbca, 128.5 Å³ per formula unit, energy above the lowest 0 meV/atom; a = 8.343 Å, b = 8.744 Å, c = 14.095 Å
   Hg: 6 O at 2.21–2.77 Å
   B: 3 to 4 O at 1.35–1.53 Å
   O: 2 B at 1.35–1.53 Å, 0 to 2 Hg at 2.21–2.77 Å